## Relaxed crystal structures (calculated, from a machine-learned potential, ±3 kJ/mol per atom)

Sn4Sb6S13
Space group C2/m (No. 12), 92 atoms in the conventional cell
Cell: a = 32.652 Å, b = 3.771 Å, c = 24.067 Å, β = 131.90 °
Sn ×4 at 0.2017 0.0000 0.9001; neighbours 6 S at 2.58–3.33 Å
Sn ×4 at 0.6487 0.0000 0.1656; neighbours 3 S at 2.53–2.65 Å
Sn ×4 at 0.9307 0.5000 0.2994; neighbours 7 S at 2.57–3.41 Å
Sn ×4 at 0.0451 0.5000 0.4855; neighbours 5 S at 2.69–2.81 Å
Sb ×4 at 0.3235 0.0000 0.6644; neighbours 3 S at 2.51 Å
Sb ×4 at 0.8224 0.0000 0.3053; neighbours 3 S at 2.43–2.56 Å
Sb ×4 at 0.9853 0.5000 0.9049; neighbours 5 S at 2.51–2.73 Å
Sb ×4 at 0.8692 0.0000 0.0053; neighbours 3 S at 2.55–2.57 Å
Sb ×4 at 0.0276 0.0000 0.2481; neighbours 5 S at 2.50–2.78 Å
Sb ×4 at 0.8540 0.0000 0.5187; neighbours 3 S at 2.40–2.58 Å
S ×4 at 0.9217 0.0000 0.7964; neighbours 3 Sb at 2.50–2.73 Å
S ×4 at 0.7151 0.5000 0.2462; neighbours 2 Sn at 2.53 Å
S ×4 at 0.1862 0.5000 0.9573; neighbours 3 Sn at 2.58–2.90 Å
S ×4 at 0.6827 0.0000 0.0918; neighbours 2 Sb at 2.57 Å, 1 Sn at 2.65 Å
S ×4 at 0.5576 0.5000 0.0043; neighbours 3 Sb at 2.55–2.70 Å
S ×4 at 0.0781 0.0000 0.5947; neighbours 1 Sb at 2.43 Å, 4 Sn at 2.80–3.33 Å
S ×4 at 0.0875 0.0000 0.7874; neighbours 3 Sn at 2.57–2.78 Å
S ×4 at 0.9639 0.5000 0.1397; neighbours 3 Sb at 2.51–2.73 Å
S ×4 at 0.0475 0.0000 0.4012; neighbours 1 Sb at 2.40 Å, 4 Sn at 2.81–3.41 Å
S ×4 at 0.1534 0.5000 0.5607; neighbours 2 Sb at 2.58 Å, 1 Sn at 2.69 Å
S ×4 at 0.8934 0.5000 0.6511; neighbours 3 Sb at 2.51–2.78 Å
S ×4 at 0.8216 0.5000 0.2324; neighbours 2 Sb at 2.56 Å, 3 Sn at 2.76–3.33 Å
S ×4 at 0.7285 0.5000 0.4269; neighbours 2 Sb at 2.51 Å
Volume 551.4 Å³ per formula unit, formation energy −742 kJ/mol

RbCuFeP2O8
Space group P2_1/c (No. 14), 52 atoms in the conventional cell
Cell: a = 8.003 Å, b = 9.890 Å, c = 9.178 Å, β = 116.39 °
Rb ×4 at 0.6565 0.1329 0.0755; neighbours 13 O at 2.87–3.76 Å
Fe ×4 at 0.7294 0.6243 0.2450; neighbours 6 O at 1.94–2.17 Å
Cu ×4 at 0.9261 0.3810 0.0574; neighbours 5 O at 1.91–2.17 Å
P ×4 at 0.6202 0.5896 0.8569; neighbours 4 O at 1.52–1.55 Å
P ×4 at 0.9932 0.3412 0.3606; neighbours 4 O at 1.51–1.57 Å
O ×4 at 0.8130 0.5235 0.9035; neighbours 1 P at 1.55 Å, 2 Cu at 1.91–2.17 Å, 1 Rb at 3.11 Å
O ×4 at 0.4683 0.4899 0.7525; neighbours 1 P at 1.53 Å, 1 Fe at 1.95 Å, 2 Rb at 2.93–3.06 Å
O ×4 at 0.6004 0.7890 0.2482; neighbours 1 P at 1.52 Å, 1 Fe at 1.94 Å, 2 Rb at 2.87–3.49 Å
O ×4 at 0.6036 0.6322 0.0092; neighbours 1 P at 1.52 Å, 1 Fe at 1.94 Å, 1 Rb at 2.98 Å
O ×4 at 0.8544 0.2381 0.8977; neighbours 1 P at 1.52 Å, 1 Cu at 1.93 Å, 2 Rb at 2.92–2.95 Å
O ×4 at 0.1596 0.3893 0.5117; neighbours 1 P at 1.51 Å, 1 Fe at 2.01 Å, 2 Rb at 3.11–3.76 Å
O ×4 at 0.0492 0.2558 0.2449; neighbours 1 P at 1.57 Å, 1 Cu at 1.99 Å, 1 Fe at 2.17 Å, 1 Rb at 3.07 Å
O ×4 at 0.8936 0.4625 0.2445; neighbours 1 P at 1.57 Å, 1 Cu at 2.02 Å, 1 Fe at 2.07 Å, 2 Rb at 3.64–3.74 Å
Volume 162.7 Å³ per formula unit, formation energy −2772 kJ/mol

ZnSm2Te2S2O14
Space group P-1 (No. 2), 21 atoms in the conventional cell
Cell: a = 5.271 Å, b = 7.884 Å, c = 8.126 Å, α = 63.75 °, β = 73.19 °, γ = 85.31 °
Sm ×2 at 0.9205 0.7487 0.9852; neighbours 8 O at 2.31–2.55 Å
Zn ×1 at 0.0000 0.0000 0.5000; neighbours 6 O at 2.02–2.12 Å
Te ×2 at 0.4860 0.7311 0.6572; neighbours 3 O at 1.87–1.89 Å
S ×2 at 0.2383 0.7515 0.2562; neighbours 4 O at 1.46–1.50 Å
O ×2 at 0.1146 0.5896 0.2589; neighbours 1 S at 1.47 Å, 1 Sm at 2.49 Å
O ×2 at 0.1247 0.7698 0.4339; neighbours 1 S at 1.46 Å, 1 Zn at 2.12 Å
O ×2 at 0.5253 0.7328 0.2253; neighbours 1 S at 1.47 Å, 1 Sm at 2.37 Å
O ×2 at 0.1810 0.9202 0.0919; neighbours 1 S at 1.50 Å, 2 Sm at 2.45–2.55 Å
O ×2 at 0.2566 0.5622 0.8898; neighbours 1 Te at 1.88 Å, 2 Sm at 2.35–2.38 Å
O ×2 at 0.7208 0.8075 0.7480; neighbours 1 Te at 1.87 Å, 1 Zn at 2.12 Å, 1 Sm at 2.31 Å
O ×2 at 0.2533 0.9251 0.6630; neighbours 1 Te at 1.89 Å, 1 Zn at 2.02 Å, 1 Sm at 2.53 Å
Volume 289.5 Å³ per formula unit, formation energy −4381 kJ/mol

Ag36Tl7Te22
Space group Fm-3m (No. 225), 260 atoms in the conventional cell
Cell: a = 18.445 Å
Tl ×24 at 0.2646 0.0000 0.0000; neighbours 4 Ag at 3.47 Å, 4 Te at 3.50 Å
Tl ×4 at 0.0000 0.0000 0.5000; neighbours 8 Te at 3.44 Å
Ag ×96 at 0.6322 0.2571 0.1322; neighbours 4 Te at 2.83–3.08 Å, 6 Ag at 2.89–3.26 Å, 1 Tl at 3.47 Å
Ag ×48 at 0.0000 0.1935 0.6935; neighbours 4 Te at 2.87–2.99 Å, 5 Ag at 2.93 Å
Te ×32 at 0.8924 0.1076 0.6076; neighbours 6 Ag at 2.83–2.99 Å, 1 Tl at 3.44 Å
Te ×48 at 0.6555 0.3445 0.0000; neighbours 6 Ag at 2.87–2.95 Å, 2 Tl at 3.50 Å
Te ×8 at 0.7500 0.2500 0.7500; neighbours 12 Ag at 3.08 Å
Volume 1568.9 Å³ per formula unit, formation energy −1013 kJ/mol